Relaxed crystal structures (calculated, machine-learned potential, ±5 kJ/mol per atom)

### Cu6BiAs3O21
Space group P6_3/m (No. 176), 62 atoms in the conventional cell
Cell: a = 13.467 Å, c = 5.701 Å
Cu ×12 at 0.1006 0.4139 0.4998; neighbours 5 O at 1.81–2.25 Å
Bi ×2 at 0.6667 0.3333 0.2500; neighbours 9 O at 2.41–2.60 Å
As ×6 at 0.3442 0.4896 0.2500; neighbours 4 O at 1.65–1.73 Å
O ×6 at 0.0499 0.0689 0.2500; neighbours 2 O at 1.44 Å
O ×6 at 0.7512 0.1972 0.2500; neighbours 2 Cu at 1.83 Å, 1 Bi at 2.60 Å
O ×6 at 0.0057 0.3789 0.2500; neighbours 2 Cu at 1.81 Å
O ×6 at 0.3722 0.3781 0.2500; neighbours 1 As at 1.72 Å, 2 Cu at 1.90 Å
O ×12 at 0.3955 0.5680 0.4891; neighbours 1 As at 1.65 Å, 1 Cu at 2.25 Å, 1 Bi at 2.41 Å
O ×6 at 0.1958 0.4161 0.2500; neighbours 1 As at 1.73 Å, 2 Cu at 1.91 Å
Volume 447.7 Å³ per formula unit, formation energy -1924 kJ/mol

---

### Ga2BiAs
Space group R3m (No. 160), 12 atoms in the conventional cell
Cell: a = 4.212 Å, c = 20.814 Å
Ga ×3 at 0.3333 0.6667 0.7842; neighbours 1 As at 2.45 Å, 3 Bi at 2.65 Å
Ga ×3 at 0.6667 0.3333 0.9649; neighbours 3 As at 2.54 Å, 1 Bi at 2.72 Å
Bi ×3 at 0.6667 0.3333 0.8343; neighbours 4 Ga at 2.65–2.72 Å
As ×3 at 0.0000 0.0000 0.9999; neighbours 4 Ga at 2.45–2.54 Å
Volume 106.6 Å³ per formula unit, formation energy -59 kJ/mol

---

### K3Bi2As3O12
Space group C2/c (No. 15), 80 atoms in the conventional cell
Cell: a = 13.948 Å, b = 13.667 Å, c = 6.973 Å, β = 114.69 °
K ×4 at 0.0000 0.9811 0.2500; neighbours 10 O at 2.66–3.29 Å
K ×4 at 0.0000 0.2773 0.7500; neighbours 8 O at 2.66–3.04 Å
K ×4 at 0.0000 0.5000 0.0000; neighbours 6 O at 2.67–2.81 Å
Bi ×8 at 0.7350 0.3559 0.1654; neighbours 6 O at 2.19–2.56 Å
As ×8 at 0.7428 0.6087 0.1406; neighbours 4 O at 1.66–1.71 Å
As ×4 at 0.0000 0.2432 0.2500; neighbours 4 O at 1.67–1.71 Å
O ×8 at 0.1468 0.5654 0.3645; neighbours 1 As at 1.66 Å, 3 K at 2.67–2.84 Å
O ×8 at 0.7703 0.3107 0.8439; neighbours 1 As at 1.71 Å, 2 Bi at 2.28–2.56 Å
O ×8 at 0.9269 0.3139 0.3321; neighbours 1 As at 1.67 Å, 1 Bi at 2.50 Å, 2 K at 2.70–2.81 Å
O ×8 at 0.6718 0.3338 0.4070; neighbours 1 As at 1.70 Å, 1 Bi at 2.22 Å, 2 K at 2.66–2.97 Å
O ×8 at 0.0682 0.8356 0.9516; neighbours 1 As at 1.71 Å, 1 Bi at 2.19 Å, 3 K at 2.84–3.29 Å
O ×8 at 0.3329 0.4799 0.8286; neighbours 1 As at 1.68 Å, 1 Bi at 2.44 Å, 2 K at 2.66–2.89 Å
Volume 302.0 Å³ per formula unit, formation energy -3330 kJ/mol